Crystal structure (computed, ±3 kJ/mol per atom)

SiO2
Space group I4/mcm (No. 140), 96 atoms in the conventional cell
Cell: a = 13.510 Å, c = 10.369 Å
Si ×16 at 0.6465 0.0000 0.7500; neighbours 4 O at 1.61–1.63 Å
Si ×16 at 0.6904 0.1904 0.8579; neighbours 4 O at 1.60–1.63 Å
O ×32 at 0.2891 0.9280 0.8416; neighbours 2 Si at 1.61–1.63 Å
O ×16 at 0.4248 0.9248 0.3311; neighbours 2 Si at 1.63 Å
O ×8 at 0.7241 0.7759 0.5000; neighbours 2 Si at 1.61 Å
O ×8 at 0.2500 0.7500 0.7500; neighbours 2 Si at 1.60 Å
Volume 59.1 Å³ per formula unit, formation energy -885 kJ/mol